# Relaxed crystal structure (computed, machine-learned potential, ±0.7 kcal/mol per atom)

Co2OF3
Space group P-1 (No. 2), 24 atoms in the conventional cell
Cell: a = 5.525 Å, b = 5.562 Å, c = 8.967 Å, α = 87.85 °, β = 87.22 °, γ = 72.53 °
Co ×2 at 0.0963 0.1235 0.3933; neighbours 2 O at 1.78–1.99 Å, 4 F at 1.99–2.08 Å
Co ×2 at 0.3529 0.3577 0.1143; neighbours 1 O at 1.74 Å, 5 F at 2.01–2.04 Å
Co ×1 at 0.5000 0.5000 0.5000; neighbours 2 O at 1.95 Å, 4 F at 2.01–2.10 Å
Co ×2 at 0.7359 0.7488 0.2394; neighbours 1 O at 1.97 Å, 5 F at 2.03–2.05 Å
Co ×1 at 0.0000 0.0000 0.0000; neighbours 2 O at 1.99 Å, 4 F at 2.02 Å
O ×2 at 0.8024 0.2084 0.4974; neighbours 3 Co at 1.78–1.99 Å
O ×2 at 0.7739 0.7800 0.0206; neighbours 3 Co at 1.74–1.99 Å
F ×2 at 0.4258 0.0586 0.2596; neighbours 3 Co at 2.03–2.08 Å
F ×2 at 0.0483 0.4432 0.2564; neighbours 3 Co at 2.01–2.08 Å
F ×2 at 0.5104 0.5163 0.2650; neighbours 3 Co at 2.01–2.10 Å
F ×2 at 0.0280 0.0274 0.7743; neighbours 3 Co at 1.99–2.05 Å
F ×2 at 0.2839 0.2680 0.5345; neighbours 3 Co at 2.01–2.03 Å
F ×2 at 0.6925 0.3097 0.0009; neighbours 3 Co at 2.02–2.04 Å
Volume 65.6 Å³ per formula unit, formation energy -264 kcal/mol

* * *

# Relaxed crystal structures (±1.2 kcal/mol per atom)

### BaCu3NiSe4
Space group P-43m (No. 215), 9 atoms in the conventional cell
Cell: a = 6.074 Å
Ba ×1 at 0.5000 0.5000 0.5000
Cu ×3 at 0.0000 0.5000 0.0000
Ni ×1 at 0.0000 0.0000 0.0000
Se ×4 at 0.2179 0.2179 0.2179
Volume 224.1 Å³ per formula unit, formation energy -107 kcal/mol
Same arrangement of atoms: KCu3MnSe4, KCu3SiSe4, BaCu3ScSe4, NaCu3GeSe4

### Nb6Co7
Space group P-3m1 (No. 164), 13 atoms in the conventional cell
Cell: a = 4.888 Å, c = 9.827 Å
Nb ×2 at 0.6667 0.3333 0.5623
Nb ×2 at 0.0000 0.0000 0.3714
Nb ×2 at 0.3333 0.6667 0.7345
Co ×6 at 0.8237 0.6475 0.8272
Co ×1 at 0.0000 0.0000 0.0000
Volume 203.3 Å³ per formula unit, formation energy 98 kcal/mol